Lowest-energy products of mixtures of solids, 0 K (computed, from a machine-learned potential)

Ge3N4 + CeN: no products of lower energy found
PuS2 + Mg = MgS + PuS   -2.37 ± 0.3 eV


Crystal structures (±5 kJ/mol per atom)

Ge2N2O
Space group P-3m1 (No. 164), 40 atoms in the conventional cell
Cell: a = 5.766 Å, c = 14.138 Å
Ge ×2 at 0.6667 0.3333 0.9551; neighbours 4 N at 1.87 Å
Ge ×2 at 0.6667 0.3333 0.3309; neighbours 3 O at 1.91 Å, 3 N at 1.98 Å, 3 Ge at 2.86 Å
Ge ×3 at 0.5000 0.0000 0.5000; neighbours 2 O at 1.90 Å, 4 N at 2.00 Å
Ge ×6 at 0.8317 0.1683 0.1655; neighbours 2 O at 1.91 Å, 4 N at 1.96–1.98 Å, 3 Ge at 2.86 Å
Ge ×2 at 0.0000 0.0000 0.6287; neighbours 4 N at 1.86–1.88 Å
Ge ×1 at 0.0000 0.0000 0.0000; neighbours 6 N at 1.99 Å
N ×2 at 0.6667 0.3333 0.0876; neighbours 4 Ge at 1.87–1.98 Å
N ×6 at 0.8228 0.1772 0.4167; neighbours 4 Ge at 1.88–2.00 Å
N ×6 at 0.8438 0.1562 0.9125; neighbours 4 Ge at 1.87–1.99 Å
N ×2 at 0.0000 0.0000 0.7600; neighbours 4 Ge at 1.86–1.98 Å
O ×6 at 0.5211 0.4789 0.2430; neighbours 3 Ge at 1.91 Å
O ×2 at 0.6667 0.3333 0.5646; neighbours 3 Ge at 1.90 Å
Volume 50.9 Å³ per formula unit, formation energy -308 kJ/mol

NdNi2B2C
Space group I4/mmm (No. 139), 12 atoms in the conventional cell
Cell: a = 3.655 Å, c = 10.075 Å
Nd ×2 at 0.0000 0.0000 0.0000; neighbours 4 C at 2.58 Å, 10 B at 2.98–3.55 Å, 8 Ni at 3.11 Å, 4 Nd at 3.65 Å
Ni ×4 at 0.5000 0.0000 0.7500; neighbours 4 B at 2.10 Å, 4 Ni at 2.58 Å, 4 Nd at 3.11 Å
B ×4 at 0.5000 0.5000 0.8525; neighbours 1 C at 1.49 Å, 4 Ni at 2.10 Å, 5 Nd at 2.98–3.55 Å
C ×2 at 0.0000 0.0000 0.5000; neighbours 2 B at 1.49 Å, 4 Nd at 2.58 Å
Volume 67.3 Å³ per formula unit, formation energy -287 kJ/mol


Reaction energies between solids at 0 K

Ge3N4 + 4 Sr3N2 = 3 Sr4GeN4   -6.23 ± 0.9 eV
CsBr + EuBr2 = CsEuBr3   -0.04 ± 0.04 eV
Nb2O5 + 4 CoO = Co4Nb2O9   -0.79 ± 0.2 eV
Nb2O5 + 4 CaO = Ca4Nb2O9   -2.71 ± 0.2 eV


Polymorphs of Ge3N4 (±1.1 kcal/mol)

A) P6_3/m, 85.4 Å³ per formula unit, energy above the lowest 0.0 kcal/mol
   Ge: 4 N at 1.83 Å
   N: 3 Ge at 1.83 Å
   N: 3 Ge at 1.83 Å

B) Pnma, 70.4 Å³ per formula unit, energy above the lowest 35.3 kcal/mol
   Ge: 4 N at 1.80–1.88 Å, 3 Ge at 2.78–2.88 Å
   Ge: 6 N at 1.95–2.26 Å, 1 Ge at 2.88 Å
   Ge: 6 N at 1.95–2.05 Å, 2 Ge at 2.78 Å
   N: 4 Ge at 1.80–2.00 Å
   N: 4 Ge at 1.84–2.26 Å
   N: 4 Ge at 1.88–2.05 Å

C) Fd-3m, 68.5 Å³ per formula unit, energy above the lowest 15.1 kcal/mol
   Ge: 6 N at 1.98 Å
   Ge: 4 N at 1.89 Å
   N: 4 Ge at 1.89–1.98 Å

D) I-43d, 78.0 Å³ per formula unit, energy above the lowest 8.2 kcal/mol
   Ge: 4 N at 1.84 Å
   N: 3 Ge at 1.84 Å

E) P31c, 85.9 Å³ per formula unit, energy above the lowest 0.3 kcal/mol
   Ge: 4 N at 1.82–1.84 Å
   Ge: 4 N at 1.83 Å
   N: 3 Ge at 1.82–1.84 Å
   N: 3 Ge at 1.83 Å
   N: 3 Ge at 1.83 Å
   N: 3 Ge at 1.83 Å


Lowest-energy products of mixtures of solids, 0 K

Ge3N4 + 2 Sr3N2 -> Sr5Ge2N6 + SrGeN2
Formation energies (kJ/mol): Ge3N4 -114.0; Sr3N2 -286.0; Sr5Ge2N6 -955.2; SrGeN2 -261.5.
ΔE = 1×(-955.2) + 1×(-261.5) − 1×(-114.0) − 2×(-286.0) ≈ -531 ± 60 kJ/mol

Pm2Se3 + 2 Sm -> Pm + PmSe + 2 SmSe
Formation energies (kJ/mol): Pm2Se3 -1078; Sm 0; Pm 0; PmSe -421; SmSe -436.
ΔE = 1×(0) + 1×(-421) + 2×(-436) − 1×(-1078) − 2×(0) = -215 ± 30 kJ/mol

Tm2Se3 + Mn: no products of lower energy found

TaF5 + Fe: no products of lower energy found

EuTe + Na: no products of lower energy found

3 CuF2 + 2 Pu -> 3 Cu + 2 PuF3
Formation energies (kJ/mol): CuF2 -540.1; Pu 0.0; Cu 0.0; PuF3 -1586.6.
ΔE = 3×(0.0) + 2×(-1586.6) − 3×(-540.1) − 2×(0.0) ≈ -1553 ± 20 kJ/mol

AgI + CeI3: no products of lower energy found

IrSe2 + BaSe: no products of lower energy found

3 PbF4 + 4 Y -> 3 Pb + 4 YF3
Formation energies (kJ/mol): PbF4 -902.0; Y 0.0; Pb 0.0; YF3 -1734.3.
ΔE = 3×(0.0) + 4×(-1734.3) − 3×(-902.0) − 4×(0.0) ≈ -4231 ± 40 kJ/mol

CrCl3 + VCl5: no products of lower energy found


Ge3N4 + GaN: no products of lower energy found
ErI3 + Tc: no products of lower energy found
AlI3 + Tm -> Al + TmI3   -269 ± 10 kJ/mol
Dy2Se3 + Cr2Se3: no products of lower energy found


Ge3N4 + Sr3N2 → 3 SrGeN2   −385 ± 40 kJ/mol
SbF5 + TaF5: no products of lower energy found
ScCl3 + Ga: no products of lower energy found
CaF2 + Gd: no products of lower energy found


Polymorphs of Na2GeO9 (±8 kJ/mol)

a) P2_1, 181.6 Å³ per formula unit, relative energy 0.0 kJ/mol; a = 6.173 Å, b = 5.954 Å, c = 10.141 Å, β = 102.9 °
   Na: 6 to 7 O at 2.20–3.05 Å
   Ge: 4 O at 1.68–1.93 Å
   O: 0 to 1 Ge at 1.68–1.93 Å, 1 to 2 Na at 2.20–3.05 Å, 0 to 2 O at 1.21–1.50 Å

b) P2_1, 189.2 Å³ per formula unit, relative energy 1.4 kJ/mol; a = 6.152 Å, b = 6.523 Å, c = 9.647 Å, β = 102.2 °
   Na: 5 to 6 O at 2.18–3.02 Å
   Ge: 4 O at 1.67–1.94 Å
   O: 0 to 1 Ge at 1.67–1.94 Å, 0 to 2 Na at 2.18–3.02 Å, 0 to 2 O at 1.20–1.50 Å


NaLGeP3O12, L = Ti, Zr and Hf, space group P3 (No. 143) (±0.03 eV per atom)

| compound | a (Å) | c (Å) | volume per formula unit (Å³) | formation energy from the elements (eV per formula unit) |
| --- | --- | --- | --- | --- |
| NaTiGeP3O12 | 8.304 | 21.518 | 214.2 | -46.66 |
| NaZrGeP3O12 | 8.391 | 22.111 | 224.7 | -48.34 |
| NaHfGeP3O12 | 8.390 | 22.058 | 224.1 | -48.69 |


Polymorphs of Na2GeS3O7 (±7 meV/atom)

A) P1, 213.6 Å³ per formula unit, relative energy 134 meV/atom; a = 7.413 Å, b = 7.780 Å, c = 7.879 Å, α = 78.5 °, β = 78.3 °, γ = 76.6 °
   Na: 5 to 7 O at 2.28–2.78 Å
   Ge: 1 to 3 O at 1.78–1.92 Å, 3 S at 2.17–2.45 Å
   S: 0 to 3 O at 1.48–1.74 Å, 0 to 1 S at 2.32 Å, 0 to 2 Ge at 2.17–2.45 Å
   O: 0 to 1 S at 1.48–1.74 Å, 0 to 3 Na at 2.28–2.78 Å, 0 to 1 O at 1.21–1.57 Å, 0 to 1 Ge at 1.78–1.92 Å

B) P-1, 203.4 Å³ per formula unit, relative energy 0 meV/atom; a = 6.585 Å, b = 7.645 Å, c = 8.807 Å, α = 100.4 °, β = 106.0 °, γ = 100.4 °
   Na: 6 O at 2.22–2.75 Å
   Ge: 2 O at 1.81–1.92 Å, 3 S at 2.33–2.43 Å
   S: 1 to 3 O at 1.48–1.67 Å, 0 to 2 Ge at 2.33–2.43 Å
   O: 0 to 1 S at 1.48–1.67 Å, 0 to 1 Ge at 1.81–1.92 Å, 1 to 3 Na at 2.22–2.75 Å, 0 to 1 O at 1.50 Å